## Polymorphs of CoSbS (computed, from a machine-learned potential, ±1.9 kJ/mol)

1) Pbca, 49.9 Å³ per formula unit, energy above the lowest 0.0 kJ/mol
   Co: 3 S at 2.28–2.30 Å, 3 Sb at 2.51–2.54 Å
   Sb: 1 S at 2.50 Å, 3 Co at 2.51–2.54 Å
   S: 3 Co at 2.28–2.30 Å, 1 Sb at 2.50 Å
2) Pbca, 50.0 Å³ per formula unit, energy above the lowest 12.2 kJ/mol
   Co: 3 S at 2.29–2.36 Å, 3 Sb at 2.51–2.53 Å
   Sb: 1 S at 2.49 Å, 3 Co at 2.51–2.53 Å
   S: 3 Co at 2.29–2.36 Å, 1 Sb at 2.49 Å
3) P2_13, 49.0 Å³ per formula unit, energy above the lowest 1.4 kJ/mol
   Co: 3 S at 2.33 Å, 3 Sb at 2.50 Å
   Sb: 1 S at 2.49 Å, 3 Co at 2.50 Å
   S: 3 Co at 2.33 Å, 1 Sb at 2.49 Å

## Polymorphs of LiCoSbO4 (±5 kJ/mol)

a) P4_322, 76.8 Å³ per formula unit, relative energy 4.0 kJ/mol; a = 6.044 Å, c = 8.407 Å
   Li (0.500, 0.706, 0.000): 6 O at 1.94–2.32 Å
   Co (0.249, 0.751, 0.375): 4 O at 1.94–2.02 Å
   Sb (0.728, 0.000, 0.250): 6 O at 1.91–2.05 Å
   O (0.520, 0.762, 0.251): 1 Sb at 1.91 Å, 1 Co at 1.94 Å, 2 Li at 1.94–2.15 Å
   O (0.770, 0.978, 0.015): 2 Sb at 2.00–2.05 Å, 1 Co at 2.02 Å, 1 Li at 2.32 Å
b) Imma, 78.9 Å³ per formula unit, relative energy 0.0 kJ/mol; a = 5.942 Å, b = 6.092 Å, c = 8.714 Å
   Li (0.000, 0.750, 0.354): 4 O at 1.99–2.07 Å
   Co (0.250, 0.750, 0.750): 6 O at 2.07–2.18 Å
   Sb (0.000, 0.000, 0.000): 6 O at 1.94–2.03 Å
   O (0.275, 0.750, 0.500): 2 Sb at 2.03 Å, 1 Li at 2.07 Å, 1 Co at 2.18 Å
   O (0.500, 0.518, 0.722): 1 Sb at 1.94 Å, 1 Li at 1.99 Å, 2 Co at 2.07 Å

## Crystal structure (±0.03 eV/atom)

### CoSb2N6F9
Space group P2_1 (No. 4), 36 atoms in the conventional cell
Cell: a = 6.497 Å, b = 8.778 Å, c = 11.018 Å, β = 105.16 °
Co ×2 at 0.6498 0.3822 0.2126; neighbours 3 N at 1.56–2.02 Å, 1 F at 1.79 Å
Sb ×2 at 0.6208 0.6616 0.6083; neighbours 5 F at 1.86–1.89 Å, 1 N at 2.16 Å
Sb ×2 at 0.9880 0.4689 0.9704; neighbours 3 F at 1.91–1.95 Å
N ×2 at 0.4922 0.7180 0.1707; neighbours 1 N at 1.09 Å
N ×2 at 0.0433 0.3250 0.6088; neighbours 1 N at 1.10 Å
N ×2 at 0.8549 0.3859 0.3248; neighbours 1 Co at 1.56 Å
N ×2 at 0.4586 0.2731 0.2354; neighbours 1 Co at 1.64 Å, 1 Sb at 2.16 Å
N ×2 at 0.9739 0.8264 0.2947; neighbours 1 N at 1.10 Å
N ×2 at 0.4484 0.1008 0.8163; neighbours 1 N at 1.09 Å, 1 Co at 2.02 Å
F ×2 at 0.6941 0.5753 0.4708; neighbours 1 Sb at 1.86 Å
F ×2 at 0.7079 0.3756 0.0627; neighbours 1 Co at 1.79 Å
F ×2 at 0.3329 0.6742 0.5229; neighbours 1 Sb at 1.86 Å
F ×2 at 0.0995 0.5009 0.1466; neighbours 1 Sb at 1.91 Å
F ×2 at 0.6653 0.8621 0.5652; neighbours 1 Sb at 1.87 Å
F ×2 at 0.0719 0.2553 0.9969; neighbours 1 Sb at 1.95 Å
F ×2 at 0.5756 0.4788 0.6843; neighbours 1 Sb at 1.87 Å
F ×2 at 0.2680 0.5123 0.9525; neighbours 1 Sb at 1.92 Å
F ×2 at 0.0943 0.1553 0.2932; neighbours 1 Sb at 1.89 Å
Volume 303.3 Å³ per formula unit, formation energy -1.061 eV/atom

## Crystal structures

Co5SbO12
Space group C2/m (No. 12), 36 atoms in the conventional cell
Cell: a = 4.961 Å, b = 8.592 Å, c = 8.817 Å, β = 100.81 °
Co ×4 at 0.5000 0.6666 0.0000
Co ×4 at 0.0000 0.6664 0.5000
Co ×2 at 0.0000 0.5000 0.0000
Sb ×2 at 0.0000 0.0000 0.5000
O ×8 at 0.7114 0.6738 0.6122
O ×8 at 0.6324 0.8335 0.8966
O ×4 at 0.3690 0.5000 0.1061
O ×4 at 0.6893 0.0000 0.6122
Volume 184.6 Å³ per formula unit, formation energy -1.031 eV/atom

Co7Sb2O12
Space group C2 (No. 5), 84 atoms in the conventional cell
Cell: a = 10.403 Å, b = 6.068 Å, c = 14.907 Å, β = 90.19 °
Co ×4 at 0.6591 0.8420 0.5414
Co ×4 at 0.6625 0.3300 0.6613
Co ×4 at 0.6689 0.8236 0.8012
Co ×2 at 0.5000 0.3161 0.5000
Co ×4 at 0.4166 0.0841 0.6614
Co ×4 at 0.7494 0.0851 0.9996
Co ×4 at 0.4962 0.3400 0.8705
Co ×2 at 0.5000 0.8363 0.0000
Sb ×4 at 0.3302 0.8395 0.8344
Sb ×4 at 0.0849 0.0783 0.3386
O ×4 at 0.2572 0.0549 0.7496
O ×4 at 0.7627 0.0999 0.7484
O ×4 at 0.4927 0.3486 0.7366
O ×4 at 0.5692 0.5737 0.5874
O ×4 at 0.5754 0.0998 0.5872
O ×4 at 0.5168 0.8177 0.2524
O ×4 at 0.8375 0.8450 0.5893
O ×4 at 0.3355 0.8188 0.5935
O ×4 at 0.3322 0.8343 0.0709
O ×4 at 0.1779 0.8332 0.9104
O ×4 at 0.5890 0.0639 0.0903
O ×4 at 0.5922 0.6116 0.0893
Volume 235.3 Å³ per formula unit, formation energy -1.424 eV/atom

CoSbO4
Space group Imma (No. 74), 24 atoms in the conventional cell
Cell: a = 5.627 Å, b = 6.167 Å, c = 8.147 Å
Co ×4 at 0.7500 0.7500 0.2500
Sb ×4 at 0.0000 0.5000 0.0000
O ×8 at 0.2344 0.7500 0.0128
O ×8 at 0.0000 0.4589 0.7607
Volume 70.7 Å³ per formula unit, formation energy -1.340 eV/atom

Co13Y4Si2Sb2O28
Space group C2/m (No. 12), 98 atoms in the conventional cell
Cell: a = 5.513 Å, b = 23.520 Å, c = 9.244 Å, β = 99.89 °
Y ×8 at 0.7233 0.7947 0.1529
Co ×8 at 0.7096 0.6299 0.1507
Co ×8 at 0.2705 0.9375 0.8183
Co ×4 at 0.5000 0.7881 0.5000
Co ×2 at 0.0000 0.0000 0.5000
Co ×4 at 0.5000 0.9272 0.5000
Si ×4 at 0.7561 0.0000 0.7904
Sb ×4 at 0.0000 0.8585 0.5000
O ×8 at 0.1495 0.8729 0.9055
O ×8 at 0.6699 0.7917 0.8911
O ×4 at 0.0514 0.0000 0.8440
O ×4 at 0.6998 0.0000 0.6098
O ×8 at 0.6948 0.7075 0.6064
O ×8 at 0.8035 0.9226 0.3952
O ×8 at 0.6295 0.9446 0.8518
O ×8 at 0.7321 0.8564 0.6208
Volume 590.4 Å³ per formula unit, formation energy -2.018 eV/atom

## Polymorphs of Li2Co3SbO8 (±7 meV/atom)

A) R-3m, 134.3 Å³ per formula unit, relative energy 9 meV/atom
   Li: 4 O at 1.92–1.99 Å
   Co: 6 O at 1.91 Å
   Sb: 6 O at 1.98 Å
   O: 1 Li at 1.92 Å, 2 Co at 1.93 Å, 1 Sb at 1.98 Å
   O: 3 Co at 1.91 Å, 1 Li at 1.99 Å
B) P6_3mc, 128.6 Å³ per formula unit, relative energy 13 meV/atom
   Li: 4 O at 1.90–1.94 Å
   Li: 4 O at 1.72–1.85 Å
   Co: 6 O at 1.87–1.95 Å
   Sb: 6 O at 1.96–2.04 Å
   O: 1 Li at 1.85 Å, 2 Co at 1.95 Å, 1 Sb at 1.96 Å
   O: 1 Li at 1.90 Å, 2 Co at 1.91 Å, 1 Sb at 2.04 Å
   O: 3 Co at 1.87 Å, 1 Li at 1.94 Å
   O: 1 Li at 1.72 Å, 3 Co at 1.88 Å
C) P4_332, 134.1 Å³ per formula unit, relative energy 0 meV/atom
   Li: 4 O at 1.88–1.95 Å
   Co: 6 O at 1.89–1.95 Å
   Sb: 6 O at 1.99 Å
   O: 2 Co at 1.92–1.95 Å, 1 Li at 1.95 Å, 1 Sb at 1.99 Å
   O: 1 Li at 1.88 Å, 3 Co at 1.89 Å

## Polymorphs of Li4Co3Sb5O16

1) Cm, 332.2 Å³ per formula unit, energy above the lowest 0 meV/atom; a = 23.126 Å, b = 6.075 Å, c = 10.634 Å, β = 117.2 °
   Li: 3 to 4 O at 1.77–2.33 Å
   Co: 6 O at 2.01–2.29 Å
   Sb: 3 to 6 O at 1.91–2.39 Å
   O: 0 to 1 Li at 1.77–2.33 Å, 1 to 3 Sb at 1.91–2.39 Å, 0 to 2 Co at 2.01–2.29 Å

2) Cm, 332.7 Å³ per formula unit, energy above the lowest 19 meV/atom; a = 10.644 Å, b = 6.068 Å, c = 10.302 Å, β = 90.5 °
   Li: 3 to 4 O at 1.77–2.12 Å
   Co: 6 O at 2.03–2.22 Å
   Sb: 3 to 6 O at 1.91–2.18 Å
   O: 0 to 1 Li at 1.77–2.12 Å, 1 to 2 Sb at 1.91–2.18 Å, 0 to 2 Co at 2.03–2.22 Å

3) Pm, 332.9 Å³ per formula unit, energy above the lowest 1 meV/atom; a = 10.309 Å, b = 6.072 Å, c = 10.636 Å, β = 90.2 °
   Li: 3 to 4 O at 1.77–2.13 Å
   Co: 6 O at 2.01–2.30 Å
   Sb: 3 to 6 O at 1.90–2.39 Å
   O: 0 to 1 Li at 1.77–2.13 Å, 1 to 3 Sb at 1.90–2.39 Å, 0 to 2 Co at 2.01–2.30 Å

## Crystal structures (±0.05 eV per atom)

CoSb2O6
Space group P4_2/mnm (No. 136), 18 atoms in the conventional cell
Cell: a = 4.642 Å, c = 9.263 Å
Co ×2 at 0.0000 0.0000 0.5000; neighbours 6 O at 2.04–2.07 Å
Sb ×4 at 0.0000 0.0000 0.1678; neighbours 6 O at 1.97–1.99 Å
O ×4 at 0.3106 0.3106 0.5000; neighbours 2 Sb at 1.99 Å, 1 Co at 2.04 Å
O ×8 at 0.3010 0.3010 0.8266; neighbours 2 Sb at 1.97 Å, 1 Co at 2.07 Å
Volume 99.8 Å³ per formula unit, formation energy -14.69 eV per formula unit

Mg16OsAl12
Space group R3m (No. 160), 87 atoms in the conventional cell
Cell: a = 14.421 Å, c = 9.328 Å
Mg ×9 at 0.9058 0.4529 0.4471; neighbours 6 Mg at 2.93–3.48 Å, 6 Al at 3.03–3.18 Å
Mg ×9 at 0.0604 0.5302 0.2114; neighbours 7 Mg at 2.93–3.04 Å, 5 Al at 3.03–3.06 Å
Mg ×9 at 0.4977 0.7489 0.1877; neighbours 1 Os at 2.87 Å, 5 Al at 2.91–3.23 Å, 6 Mg at 2.98–3.52 Å
Mg ×3 at 0.3333 0.6667 0.6804; neighbours 1 Os at 2.59 Å, 9 Al at 2.97–3.20 Å, 3 Mg at 3.13 Å
Mg ×18 at 0.6897 0.7087 0.3004; neighbours 5 Al at 2.85–3.05 Å, 8 Mg at 3.02–3.52 Å
Al ×9 at 0.7375 0.8688 0.0586; neighbours 3 Al at 2.67–2.81 Å, 7 Mg at 2.89–3.23 Å
Al ×9 at 0.2049 0.6024 0.9486; neighbours 3 Al at 2.67–2.78 Å, 8 Mg at 2.91–3.04 Å
Al ×18 at 0.1528 0.4864 0.4813; neighbours 3 Al at 2.60–2.81 Å, 1 Os at 2.70 Å, 7 Mg at 2.85–3.20 Å
Os ×3 at 0.3333 0.6667 0.4027; neighbours 4 Mg at 2.59–2.87 Å, 6 Al at 2.70 Å
Volume 560.0 Å³ per formula unit, formation energy -0.42 eV per formula unit

Pm2RhPd
Space group Fm-3m (No. 225), 16 atoms in the conventional cell
Cell: a = 6.992 Å
Pm ×8 at 0.7500 0.7500 0.7500; neighbours 4 Rh at 3.03 Å, 4 Pd at 3.03 Å, 18 Pm at 3.50–4.94 Å
Pd ×4 at 0.0000 0.0000 0.0000; neighbours 8 Pm at 3.03 Å, 6 Rh at 3.50 Å
Rh ×4 at 0.0000 0.0000 0.5000; neighbours 8 Pm at 3.03 Å, 6 Pd at 3.50 Å
Volume 85.4 Å³ per formula unit, formation energy -3.11 eV per formula unit

Li3Ce4H48B12Cl4
Space group C2 (No. 5), 142 atoms in the conventional cell
Cell: a = 15.822 Å, b = 11.404 Å, c = 11.092 Å, β = 134.37 °
Li ×2 at 0.5000 0.2565 0.5000; neighbours 2 H at 1.97 Å, 4 B at 2.38–2.53 Å
Li ×4 at 0.0049 0.4970 0.2471; neighbours 2 H at 1.94–1.96 Å, 4 B at 2.41–2.54 Å
Ce ×4 at 0.3530 0.3542 0.7104; neighbours 9 H at 2.36–2.45 Å, 3 B at 2.57 Å, 3 Cl at 2.91–2.94 Å
Ce ×4 at 0.8599 0.1438 0.0116; neighbours 9 H at 2.29–2.54 Å, 3 B at 2.51–2.64 Å, 3 Cl at 2.92 Å
B ×4 at 0.1285 0.3855 0.5066; neighbours 4 H at 1.20–1.24 Å, 1 Li at 2.42 Å, 1 Ce at 2.57 Å
B ×4 at 0.3788 0.1304 0.7592; neighbours 4 H at 1.20–1.24 Å, 1 Li at 2.43 Å, 1 Ce at 2.58 Å
B ×4 at 0.3726 0.3695 0.4982; neighbours 4 H at 1.20–1.24 Å, 1 Li at 2.38 Å, 1 Ce at 2.59 Å
B ×4 at 0.6289 0.1233 0.7554; neighbours 4 H at 1.21–1.23 Å, 2 Li at 2.53 Å, 1 Ce at 2.64 Å
B ×4 at 0.8833 0.3666 0.0086; neighbours 4 H at 1.20–1.24 Å, 1 Li at 2.41 Å, 1 Ce at 2.57 Å
B ×4 at 0.3731 0.6254 0.2499; neighbours 4 H at 1.19–1.24 Å, 1 Ce at 2.51 Å
H ×4 at 0.1556 0.2911 0.4879; neighbours 1 B at 1.23 Å, 1 Ce at 2.36 Å
H ×4 at 0.2981 0.1595 0.6103; neighbours 1 B at 1.23 Å, 1 Ce at 2.36 Å
H ×4 at 0.2859 0.3131 0.4456; neighbours 1 B at 1.23 Å, 1 Ce at 2.37 Å
H ×4 at 0.6602 0.1931 0.8644; neighbours 1 B at 1.23 Å, 1 Ce at 2.40 Å
H ×4 at 0.2930 0.8371 0.9725; neighbours 1 B at 1.23 Å, 1 Ce at 2.35 Å
H ×4 at 0.8188 0.2135 0.1596; neighbours 1 B at 1.24 Å, 1 Ce at 2.29 Å
H ×4 at 0.0233 0.3958 0.4111; neighbours 1 B at 1.20 Å
H ×4 at 0.3844 0.0258 0.7756; neighbours 1 B at 1.20 Å, 1 Li at 1.96 Å
H ×4 at 0.3765 0.3772 0.3941; neighbours 1 B at 1.20 Å, 1 Li at 1.97 Å
H ×4 at 0.5222 0.1182 0.6443; neighbours 1 B at 1.21 Å
H ×4 at 0.8895 0.4713 0.0053; neighbours 1 B at 1.20 Å, 1 Li at 1.94 Å
H ×4 at 0.3792 0.6182 0.3626; neighbours 1 B at 1.19 Å
H ×4 at 0.1781 0.3919 0.6542; neighbours 1 B at 1.23 Å, 1 Ce at 2.41 Å
H ×4 at 0.4701 0.1744 0.8090; neighbours 1 B at 1.24 Å, 1 Ce at 2.45 Å
H ×4 at 0.3686 0.4664 0.5420; neighbours 1 B at 1.23 Å, 1 Ce at 2.42 Å
H ×4 at 0.1744 0.4621 0.4886; neighbours 1 B at 1.24 Å, 1 Ce at 2.41 Å
H ×4 at 0.4598 0.3196 0.6290; neighbours 1 B at 1.24 Å, 1 Ce at 2.44 Å
H ×4 at 0.3612 0.1780 0.8391; neighbours 1 B at 1.23 Å, 1 Ce at 2.42 Å
H ×4 at 0.6704 0.1544 0.6998; neighbours 1 B at 1.23 Å, 1 Ce at 2.54 Å
H ×4 at 0.9664 0.3229 0.1491; neighbours 1 B at 1.24 Å, 1 Ce at 2.40 Å
H ×4 at 0.3223 0.5416 0.1499; neighbours 1 B at 1.24 Å, 1 Ce at 2.31 Å
H ×4 at 0.6717 0.0273 0.8220; neighbours 1 B at 1.23 Å, 1 Ce at 2.51 Å
H ×4 at 0.9708 0.1317 0.2960; neighbours 1 B at 1.24 Å, 1 Ce at 2.30 Å
H ×4 at 0.3833 0.8182 0.9101; neighbours 1 B at 1.22 Å, 1 Ce at 2.44 Å
Cl ×4 at 0.1117 0.1067 0.2199; neighbours 3 Ce at 2.92 Å
Cl ×4 at 0.6063 0.3928 0.9903; neighbours 3 Ce at 2.91–2.94 Å
Volume 715.3 Å³ per formula unit, formation energy -32.38 eV per formula unit

## Crystal structure (±0.03 eV per atom)

Na3MgCo2SbO6
Space group P1 (No. 1), 13 atoms in the conventional cell
Cell: a = 5.917 Å, b = 6.019 Å, c = 6.454 Å, α = 79.50 °, β = 63.09 °, γ = 63.05 °
Na ×1 at 0.7820 0.3262 0.5288
Na ×1 at 0.2404 0.6168 0.4266
Na ×1 at 0.6020 0.8641 0.4160
Mg ×1 at 0.9960 0.7151 0.9159
Co ×1 at 0.4054 0.2189 0.0966
Co ×1 at 0.4704 0.7519 0.9168
Sb ×1 at 0.9593 0.2222 0.9788
O ×1 at 0.0339 0.4959 0.1797
O ×1 at 0.3768 0.6746 0.7158
O ×1 at 0.6228 0.2580 0.2642
O ×1 at 0.8797 0.5263 0.7944
O ×1 at 0.8027 0.0772 0.8460
O ×1 at 0.4036 0.8904 0.1809
Volume 182.6 Å³ per formula unit, formation energy -20.80 eV per formula unit